Crystal structures of BaCaSmSbO6 (calculated, from a machine-learned potential, ±6 kJ/mol)

a) F-43m, 148.1 Å³ per formula unit, energy above the lowest 76.5 kJ/mol
   Ba: 12 O at 2.97 Å
   Ca: 12 O at 2.97 Å
   Sm: 6 O at 2.24 Å
   Sb: 6 O at 1.96 Å
   O: 1 Sb at 1.96 Å, 1 Sm at 2.24 Å, 2 Ca at 2.97 Å, 2 Ba at 2.97 Å
b) P-1, 144.1 Å³ per formula unit, energy above the lowest 3.5 kJ/mol
   Ba: 10 O at 2.69–3.12 Å
   Ca: 6 O at 2.41–2.99 Å
   Sm: 6 O at 2.24–2.32 Å
   Sb: 6 O at 1.96–2.01 Å
   O: 1 Sb at 1.96–2.01 Å, 1 Sm at 2.24–2.32 Å, 1 to 2 Ba at 2.69–3.12 Å, 0 to 2 Ca at 2.41–2.99 Å
c) P222, 143.9 Å³ per formula unit, energy above the lowest 0.0 kJ/mol
   Ba: 12 O at 2.64–3.50 Å
   Ca: 8 O at 2.39–3.15 Å
   Sm: 6 O at 2.24–2.31 Å
   Sb: 6 O at 1.97–2.00 Å
   O: 1 Sb at 1.97–2.00 Å, 1 Sm at 2.24–2.31 Å, 1 to 3 Ba at 2.64–3.50 Å, 1 to 2 Ca at 2.39–3.15 Å